Relaxed crystal structures (calculated, ±1.2 kcal/mol per atom)

### TiGa2
Space group I4_1/amd (No. 141), 24 atoms in the conventional cell, origin choice 2
Cell: a = 3.914 Å, c = 24.330 Å
Ti ×8 at 0.0000 0.7500 0.7012
Ga ×8 at 0.5000 0.7500 0.4634
Ga ×8 at 0.0000 0.2500 0.6255
Volume 46.6 Å³ per formula unit, formation energy -34 kcal/mol
Same arrangement of atoms: ZrIn2, HfGa2, PuPb2, PuSn2

---

### SmTmIn2
Space group Fm-3m (No. 225), 16 atoms in the conventional cell
Cell: a = 7.467 Å
Sm ×4 at 0.0000 0.5000 0.5000
Tm ×4 at 0.0000 0.5000 0.0000
In ×8 at 0.2500 0.7500 0.2500
Volume 104.1 Å³ per formula unit, formation energy -54 kcal/mol
Same arrangement of atoms: Be2CrPt, LaPrTl2, Mg2CeLu, Be2MnCo

---

### OsC3I2O3
Space group C2/m (No. 12), 36 atoms in the conventional cell
Cell: a = 10.931 Å, b = 7.663 Å, c = 9.573 Å, β = 107.05 °
Os ×4 at 0.0668 0.5000 0.7220
C ×8 at 0.0972 0.3169 0.8631
C ×4 at 0.7593 0.5000 0.2842
I ×4 at 0.0000 0.7413 0.5000
I ×4 at 0.1814 0.5000 0.2664
O ×8 at 0.8880 0.7965 0.0570
O ×4 at 0.6546 0.5000 0.2816
Volume 191.7 Å³ per formula unit, formation energy -141 kcal/mol

---

### TlCuNb3Cl9
Space group P-1 (No. 2), 28 atoms in the conventional cell
Cell: a = 9.143 Å, b = 9.171 Å, c = 9.180 Å, α = 119.57 °, β = 95.85 °, γ = 105.46 °
Nb ×2 at 0.8576 0.9785 0.7964
Nb ×2 at 0.1366 0.8922 0.8423
Nb ×2 at 0.8581 0.7460 0.9254
Tl ×2 at 0.3375 0.4765 0.7635
Cu ×2 at 0.3754 0.8109 0.4476
Cl ×2 at 0.6652 0.6726 0.6696
Cl ×2 at 0.6688 0.4266 0.8350
Cl ×2 at 0.6715 0.8262 0.0985
Cl ×2 at 0.9933 0.5743 0.7281
Cl ×2 at 0.9934 0.8488 0.5745
Cl ×2 at 0.6727 0.9418 0.5325
Cl ×2 at 0.3093 0.7517 0.6505
Cl ×2 at 0.6722 0.0999 0.9447
Cl ×2 at 0.9996 0.2746 0.8486
Volume 309.9 Å³ per formula unit, formation energy -436 kcal/mol


Rb2CaNd2W4O16
Space group Imm2 (No. 44), 50 atoms in the conventional cell
Cell: a = 7.497 Å, b = 8.481 Å, c = 11.058 Å
Rb ×2; neighbours 10 O at 2.73–2.84 Å
Rb ×2; neighbours 10 O at 2.96–3.14 Å
Ca ×2; neighbours 4 O at 2.23–2.27 Å
Nd ×2; neighbours 6 O at 2.30–2.41 Å
Nd ×2; neighbours 6 O at 2.37–2.40 Å
W ×8; neighbours 6 O at 1.82–2.10 Å
O ×4; neighbours 2 W at 2.10 Å, 1 Ca at 2.27 Å, 1 Nd at 2.40 Å
O ×8; neighbours 1 W at 1.82 Å, 1 Nd at 2.41 Å, 2 Rb at 2.84–2.96 Å
O ×8; neighbours 1 W at 1.84 Å, 1 Nd at 2.37 Å, 1 Rb at 2.83 Å
O ×4; neighbours 2 W at 1.99 Å, 1 Ca at 2.23 Å, 1 Rb at 3.14 Å
O ×4; neighbours 2 W at 2.04 Å, 1 Nd at 2.30 Å, 1 Rb at 3.01 Å
O ×4; neighbours 2 W at 1.92 Å, 2 Rb at 2.73–3.04 Å
Volume 351.6 Å³ per formula unit, formation energy -1493 kcal/mol

GaBiN2
Space group Pbca (No. 61), 64 atoms in the conventional cell
Cell: a = 5.678 Å, b = 10.608 Å, c = 15.540 Å
Ga ×8; neighbours 4 N at 1.91–1.97 Å
Ga ×8; neighbours 4 N at 1.93–1.98 Å
Bi ×8; neighbours 4 N at 2.16–2.90 Å
Bi ×8; neighbours 4 N at 2.18–2.61 Å
N ×8; neighbours 2 Ga at 1.97 Å, 2 Bi at 2.21–2.47 Å
N ×8; neighbours 2 Ga at 1.93–1.98 Å, 2 Bi at 2.16–2.90 Å
N ×8; neighbours 2 Ga at 1.97 Å, 2 Bi at 2.23–2.32 Å
N ×8; neighbours 2 Ga at 1.91–1.96 Å, 2 Bi at 2.18–2.61 Å
Volume 58.5 Å³ per formula unit, formation energy 18 kcal/mol

Ba3HoRuIrO9
Space group P6_3mc (No. 186), 30 atoms in the conventional cell
Cell: a = 5.855 Å, c = 14.457 Å
Ba ×2; neighbours 12 O at 2.93–2.96 Å
Ba ×2; neighbours 12 O at 2.89–3.03 Å
Ba ×2; neighbours 12 O at 2.88–3.10 Å
Ho ×2; neighbours 6 O at 2.16–2.21 Å
Ir ×2; neighbours 6 O at 1.96–2.03 Å, 1 Ru at 2.49 Å
Ru ×2; neighbours 6 O at 1.92–2.01 Å, 1 Ir at 2.49 Å
O ×6; neighbours 1 Ru at 1.92 Å, 1 Ho at 2.21 Å, 4 Ba at 2.93–3.10 Å
O ×6; neighbours 1 Ir at 1.96 Å, 1 Ho at 2.16 Å, 4 Ba at 2.93–3.03 Å
O ×6; neighbours 1 Ru at 2.01 Å, 1 Ir at 2.03 Å, 4 Ba at 2.88–2.93 Å
Volume 214.6 Å³ per formula unit, formation energy -844 kcal/mol

CuGe2P3
Space group I-4m2 (No. 119), 12 atoms in the conventional cell
Cell: a = 3.759 Å, c = 16.229 Å
Cu ×2; neighbours 4 P at 2.26 Å
Ge ×4; neighbours 4 P at 2.31–2.38 Å
P ×2; neighbours 4 Ge at 2.38 Å
P ×4; neighbours 2 Cu at 2.26 Å, 2 Ge at 2.31 Å
Volume 114.6 Å³ per formula unit, formation energy -4 kcal/mol

Sm2Co17
Space group R-3m (No. 166), 57 atoms in the conventional cell
Cell: a = 8.324 Å, c = 12.137 Å
Sm ×6; neighbours 19 Co at 2.99–3.23 Å, 4 Sm at 3.79–4.81 Å
Co ×6; neighbours 13 Co at 2.33–2.66 Å, 1 Sm at 3.01 Å
Co ×9; neighbours 10 Co at 2.37–2.55 Å, 2 Sm at 3.23 Å
Co ×18; neighbours 10 Co at 2.37–2.66 Å, 2 Sm at 2.99 Å
Co ×18; neighbours 9 Co at 2.39–2.58 Å, 3 Sm at 2.99–3.18 Å
Volume 242.8 Å³ per formula unit, formation energy -32 kcal/mol

Li3FeB8O15
Space group P2_1/c (No. 14), 108 atoms in the conventional cell
Cell: a = 8.913 Å, b = 11.493 Å, c = 11.715 Å, β = 94.13 °
Li ×4; neighbours 4 O at 1.92–2.19 Å
Li ×4; neighbours 4 O at 1.98–2.18 Å
Li ×4; neighbours 4 O at 1.91–2.26 Å
Fe ×4; neighbours 4 O at 1.83–1.91 Å
B ×4; neighbours 3 O at 1.34–1.38 Å
B ×4; neighbours 3 O at 1.36 Å
B ×4; neighbours 4 O at 1.46–1.48 Å
B ×4; neighbours 3 O at 1.36–1.39 Å
B ×4; neighbours 3 O at 1.35–1.38 Å
B ×4; neighbours 4 O at 1.46–1.48 Å
B ×4; neighbours 3 O at 1.34–1.40 Å
B ×4; neighbours 3 O at 1.34–1.42 Å
O ×4; neighbours 2 B at 1.38–1.47 Å, 2 Li at 2.01–2.19 Å
O ×4; neighbours 1 B at 1.34 Å, 1 Fe at 1.86 Å
O ×4; neighbours 2 B at 1.38–1.48 Å, 1 Li at 1.92 Å
O ×4; neighbours 2 B at 1.38 Å
O ×4; neighbours 2 B at 1.38 Å
O ×4; neighbours 1 B at 1.36 Å, 1 Fe at 1.91 Å, 2 Li at 2.16–2.18 Å
O ×4; neighbours 2 B at 1.36–1.48 Å, 1 Li at 2.15 Å
O ×4; neighbours 2 B at 1.37–1.46 Å, 1 Li at 1.98 Å
O ×4; neighbours 1 B at 1.35 Å, 1 Fe at 1.87 Å, 1 Li at 1.91 Å
O ×4; neighbours 2 B at 1.36–1.46 Å, 1 Li at 1.94 Å
O ×4; neighbours 2 B at 1.36–1.46 Å, 1 Li at 2.26 Å
O ×4; neighbours 2 B at 1.34–1.46 Å
O ×4; neighbours 1 B at 1.34 Å, 1 Fe at 1.83 Å
O ×4; neighbours 2 B at 1.36–1.47 Å, 1 Li at 1.91 Å
O ×4; neighbours 2 B at 1.40–1.42 Å, 1 Li at 2.02 Å
Volume 299.2 Å³ per formula unit, formation energy -1595 kcal/mol